# Crystal structures (computed, machine-learned potential, ±5 kJ/mol per atom)

Na7Al2Sn2Si3P3O24
Space group P1 (No. 1), 123 atoms in the conventional cell
Cell: a = 8.729 Å, b = 8.761 Å, c = 21.451 Å, α = 90.14 °, β = 90.15 °, γ = 119.78 °
Na: neighbours 6 to 8 O at 2.24–3.04 Å
Al: neighbours 6 O at 1.79–2.17 Å
Si: neighbours 4 O at 1.60–1.66 Å
Sn: neighbours 6 O at 1.97–2.13 Å
P: neighbours 4 O at 1.51–1.56 Å
O: neighbours 0 to 1 P at 1.51–1.56 Å, 0 to 1 Sn at 1.97–2.13 Å, 0 to 3 Na at 2.24–3.04 Å, 0 to 1 Si at 1.60–1.66 Å, 0 to 1 Al at 1.79–2.17 Å
Volume 474.6 Å³ per formula unit, formation energy -10606 kJ/mol

Ho3Pd4
Space group R-3 (No. 148), 42 atoms in the conventional cell
Cell: a = 13.012 Å, c = 5.652 Å
Ho ×18; neighbours 9 Pd at 2.83–3.28 Å, 9 Ho at 3.41–4.38 Å
Pd ×3; neighbours 2 Pd at 2.83 Å, 6 Ho at 2.85 Å
Pd ×3; neighbours 8 Pd at 2.83–3.44 Å, 6 Ho at 2.94 Å
Pd ×18; neighbours 7 Ho at 2.83–3.28 Å, 4 Pd at 2.90–3.44 Å
Volume 138.1 Å³ per formula unit, formation energy -656 kJ/mol
Same arrangement of atoms: Lu3Pd4, Er3Pd4, Tm3Pd4, Dy3Pd4

Mg5Si9
Space group P1 (No. 1), 28 atoms in the conventional cell
Cell: a = 7.142 Å, b = 8.229 Å, c = 10.507 Å, α = 87.27 °, β = 70.82 °, γ = 66.46 °
Mg ×1; neighbours 5 Si at 2.68–3.03 Å, 4 Mg at 3.11–3.40 Å
Mg ×1; neighbours 6 Si at 2.62–3.13 Å, 4 Mg at 3.11–3.36 Å
Mg ×1; neighbours 4 Si at 2.72–2.86 Å, 5 Mg at 3.19–3.40 Å
Mg ×1; neighbours 5 Si at 2.75–2.95 Å, 4 Mg at 3.14–3.36 Å
Mg ×1; neighbours 7 Si at 2.70–3.10 Å, 2 Mg at 3.19–3.25 Å
Mg ×1; neighbours 6 Si at 2.66–2.92 Å, 5 Mg at 3.14–3.29 Å
Mg ×1; neighbours 7 Si at 2.70–3.10 Å, 2 Mg at 3.10–3.31 Å
Mg ×1; neighbours 5 Si at 2.65–3.01 Å, 3 Mg at 3.10–3.29 Å
Mg ×1; neighbours 5 Si at 2.64–3.04 Å, 2 Mg at 3.17–3.36 Å
Mg ×1; neighbours 6 Si at 2.70–3.03 Å, 3 Mg at 3.17–3.31 Å
Si ×1; neighbours 3 Si at 2.39–2.50 Å, 4 Mg at 2.70–2.92 Å
Si ×1; neighbours 3 Si at 2.36–2.39 Å, 2 Mg at 2.70–2.72 Å
Si ×1; neighbours 3 Si at 2.39–2.42 Å, 2 Mg at 2.76–2.79 Å
Si ×1; neighbours 2 Si at 2.38–2.40 Å, 4 Mg at 2.65–2.84 Å
Si ×1; neighbours 2 Si at 2.39–2.50 Å, 4 Mg at 2.68–2.89 Å
Si ×1; neighbours 3 Si at 2.35–2.38 Å, 3 Mg at 2.62–2.93 Å
Si ×1; neighbours 3 Si at 2.37–2.43 Å, 3 Mg at 2.64–3.03 Å
Si ×1; neighbours 2 Si at 2.35–2.38 Å, 4 Mg at 2.70–2.86 Å
Si ×1; neighbours 4 Si at 2.34–2.42 Å, 1 Mg at 2.89 Å
Si ×1; neighbours 3 Si at 2.40 Å, 2 Mg at 2.69–2.90 Å
Si ×1; neighbours 4 Si at 2.35–2.41 Å, 1 Mg at 3.10 Å
Si ×1; neighbours 3 Si at 2.35–2.41 Å, 4 Mg at 2.70–3.07 Å
Si ×1; neighbours 3 Si at 2.37–2.42 Å, 4 Mg at 2.75–3.13 Å
Si ×1; neighbours 3 Si at 2.36–2.41 Å, 3 Mg at 2.82–3.02 Å
Si ×1; neighbours 4 Si at 2.36–2.43 Å, 1 Mg at 3.10 Å
Si ×1; neighbours 3 Si at 2.38–2.42 Å, 4 Mg at 2.79–3.04 Å
Si ×1; neighbours 2 Si at 2.37 Å, 5 Mg at 2.67–3.09 Å
Si ×1; neighbours 2 Si at 2.34–2.39 Å, 5 Mg at 2.67–2.95 Å
Volume 266.1 Å³ per formula unit, formation energy 202 kJ/mol

Fe2Sn
Space group P6_3/mmc (No. 194), 6 atoms in the conventional cell
Cell: a = 4.399 Å, c = 5.255 Å
Fe ×2; neighbours 8 Fe at 2.63–2.86 Å, 6 Sn at 2.86 Å
Fe ×2; neighbours 5 Sn at 2.54–2.63 Å, 6 Fe at 2.86 Å
Sn ×2; neighbours 11 Fe at 2.54–2.86 Å
Volume 44.0 Å³ per formula unit, formation energy 51 kJ/mol
Same arrangement of atoms: Ni2In, Ni2Si

NdGe5
Space group Immm (No. 71), 12 atoms in the conventional cell
Cell: a = 3.974 Å, b = 6.159 Å, c = 9.767 Å
Nd ×2; neighbours 14 Ge at 3.08–3.46 Å, 2 Nd at 3.97 Å
Ge ×8; neighbours 3 Ge at 2.53–2.59 Å, 3 Nd at 3.16–3.46 Å
Ge ×2; neighbours 2 Nd at 3.08 Å
Volume 119.5 Å³ per formula unit, formation energy -168 kJ/mol

Sc4N2S3
Space group C2/m (No. 12), 18 atoms in the conventional cell
Cell: a = 12.026 Å, b = 3.567 Å, c = 9.126 Å, β = 127.71 °
Sc ×4; neighbours 3 N at 2.06–2.16 Å, 3 S at 2.67–2.72 Å
Sc ×4; neighbours 1 N at 1.98 Å, 5 S at 2.54–2.85 Å
S ×2; neighbours 6 Sc at 2.63–2.67 Å
S ×4; neighbours 5 Sc at 2.54–2.85 Å
N ×4; neighbours 4 Sc at 1.98–2.16 Å
Volume 154.9 Å³ per formula unit, formation energy -1831 kJ/mol